# Relaxed crystal structures (calculated, ±0.7 kcal/mol per atom)

### LiFe2B2O6
Space group P1 (No. 1), 44 atoms in the conventional cell
Cell: a = 5.156 Å, b = 8.988 Å, c = 9.836 Å, α = 89.31 °, β = 89.44 °, γ = 89.28 °
Li ×1; neighbours 4 O at 1.89–2.16 Å
Li ×1; neighbours 4 O at 1.94–2.07 Å
Li ×1; neighbours 4 O at 1.89–2.15 Å
Li ×1; neighbours 5 O at 1.85–2.33 Å
Fe ×1; neighbours 5 O at 1.86–2.08 Å
Fe ×1; neighbours 5 O at 1.99–2.19 Å
Fe ×1; neighbours 5 O at 1.94–2.19 Å
Fe ×1; neighbours 5 O at 1.85–2.06 Å
Fe ×1; neighbours 5 O at 1.88–2.08 Å
Fe ×1; neighbours 5 O at 1.84–2.11 Å
Fe ×1; neighbours 5 O at 1.95–2.18 Å
Fe ×1; neighbours 5 O at 1.91–2.15 Å
B ×1; neighbours 3 O at 1.36–1.39 Å
B ×1; neighbours 3 O at 1.35–1.40 Å
B ×1; neighbours 3 O at 1.37–1.39 Å
B ×1; neighbours 3 O at 1.34–1.40 Å
B ×1; neighbours 3 O at 1.35–1.38 Å
B ×1; neighbours 3 O at 1.36–1.41 Å
B ×1; neighbours 3 O at 1.34–1.41 Å
B ×1; neighbours 3 O at 1.36–1.40 Å
O ×1; neighbours 1 B at 1.41 Å, 1 Li at 1.99 Å, 2 Fe at 2.01–2.19 Å
O ×1; neighbours 1 B at 1.36 Å, 1 Li at 1.89 Å, 1 Fe at 1.94 Å
O ×1; neighbours 1 B at 1.40 Å, 1 Li at 1.95 Å, 2 Fe at 2.06–2.08 Å
O ×1; neighbours 1 B at 1.39 Å, 2 Fe at 1.98–2.04 Å
O ×1; neighbours 1 B at 1.37 Å, 2 Li at 1.94–2.16 Å, 1 Fe at 1.95 Å
O ×1; neighbours 1 B at 1.38 Å, 1 Li at 1.94 Å, 2 Fe at 2.05–2.14 Å
O ×1; neighbours 1 B at 1.36 Å, 1 Fe at 1.88 Å, 1 Li at 2.03 Å
O ×1; neighbours 1 B at 1.40 Å, 2 Fe at 1.94–2.19 Å, 1 Li at 2.01 Å
O ×1; neighbours 1 B at 1.39 Å, 2 Fe at 1.92–2.06 Å
O ×1; neighbours 1 B at 1.37 Å, 2 Fe at 1.98–2.01 Å
O ×1; neighbours 1 B at 1.37 Å, 2 Li at 1.89–2.15 Å, 1 Fe at 1.99 Å
O ×1; neighbours 1 B at 1.38 Å, 2 Fe at 1.91–2.09 Å
O ×1; neighbours 1 B at 1.38 Å, 2 Fe at 1.99–2.02 Å
O ×1; neighbours 1 B at 1.34 Å, 1 Li at 1.85 Å, 1 Fe at 1.91 Å
O ×1; neighbours 1 B at 1.40 Å, 1 Li at 1.93 Å, 2 Fe at 2.04–2.12 Å
O ×1; neighbours 1 B at 1.40 Å, 2 Fe at 2.05–2.08 Å, 1 Li at 2.07 Å
O ×1; neighbours 1 B at 1.34 Å, 1 Fe at 1.85 Å
O ×1; neighbours 1 B at 1.39 Å, 2 Fe at 2.05–2.11 Å, 1 Li at 2.07 Å
O ×1; neighbours 1 B at 1.36 Å, 2 Fe at 2.01–2.09 Å
O ×1; neighbours 1 B at 1.35 Å, 1 Fe at 1.86 Å, 1 Li at 2.07 Å
O ×1; neighbours 1 B at 1.38 Å, 2 Fe at 1.92–2.06 Å
O ×1; neighbours 1 B at 1.41 Å, 1 Li at 1.94 Å, 2 Fe at 1.95–2.18 Å
O ×1; neighbours 1 B at 1.35 Å, 1 Fe at 1.84 Å, 1 Li at 2.33 Å
O ×1; neighbours 1 B at 1.37 Å, 2 Fe at 1.90–2.15 Å
Volume 113.9 Å³ per formula unit, formation energy -554 kcal/mol

### MgNiSi4O10
Space group P4/ncc (No. 130), 64 atoms in the conventional cell
Cell: a = 7.079 Å, c = 14.619 Å
Mg ×4; neighbours 8 O at 2.14–2.49 Å
Si ×16; neighbours 4 O at 1.60–1.62 Å
Ni ×4; neighbours 4 O at 1.89 Å
O ×16; neighbours 1 Si at 1.60 Å, 1 Ni at 1.89 Å, 1 Mg at 2.14 Å
O ×16; neighbours 2 Si at 1.61 Å, 1 Mg at 2.49 Å
O ×8; neighbours 2 Si at 1.60 Å
Volume 183.2 Å³ per formula unit, formation energy -1061 kcal/mol